Relaxed crystal structures (computed, from a machine-learned potential, ±3 kJ/mol per atom)

### Ag2Se
Space group P-1 (No. 2), 6 atoms in the conventional cell
Cell: a = 4.141 Å, b = 4.142 Å, c = 6.711 Å, α = 89.07 °, β = 88.10 °, γ = 89.98 °
Ag ×2 at 0.2272 0.7389 0.3199
Ag ×2 at 0.2492 0.2503 0.9999
Se ×2 at 0.7348 0.2426 0.2790
Volume 57.5 Å³ per formula unit, formation energy -37 kJ/mol

---

### Ag3Se
Space group P6_3/mmc (No. 194), 8 atoms in the conventional cell
Cell: a = 5.972 Å, c = 4.658 Å
Ag ×6 at 0.3233 0.1617 0.7500
Se ×2 at 0.6667 0.3333 0.2500
Volume 71.9 Å³ per formula unit, formation energy -11 kJ/mol
Same arrangement of atoms: Ni3Se, Ac3I

---

### AgSm5Se8
Space group I-4 (No. 82), 28 atoms in the conventional cell
Cell: a = 8.687 Å, c = 8.793 Å
Sm ×8 at 0.7482 0.1295 0.3682
Sm ×2 at 0.5000 0.0000 0.7500
Ag ×2 at 0.5000 0.5000 0.5000
Se ×8 at 0.3201 0.9300 0.0468
Se ×8 at 0.5764 0.6815 0.8145
Volume 331.8 Å³ per formula unit, formation energy -2626 kJ/mol
Same arrangement of atoms: KCe5S8, AgGd5S8, TlLa5Se8, AgCe5S8

---

Relaxed crystal structures (±0.03 eV per atom)

### Ag2Sm4Se7
Space group Pc (No. 7), 26 atoms in the conventional cell
Cell: a = 7.286 Å, b = 12.393 Å, c = 7.689 Å, β = 109.24 °
Sm ×2 at 0.1827 0.7165 0.7794; neighbours 8 Se at 2.86–3.81 Å
Sm ×2 at 0.5398 0.4460 0.9425; neighbours 8 Se at 2.85–3.83 Å
Sm ×2 at 0.9800 0.3603 0.7337; neighbours 8 Se at 2.93–3.29 Å
Sm ×2 at 0.4764 0.8675 0.2358; neighbours 6 Se at 2.80–3.03 Å
Ag ×2 at 0.7020 0.1859 0.2538; neighbours 5 Se at 2.69–3.12 Å
Ag ×2 at 0.0887 0.9653 0.6051; neighbours 3 Se at 2.58–2.67 Å
Se ×2 at 0.2260 0.4854 0.1173; neighbours 6 Sm at 2.86–3.81 Å
Se ×2 at 0.5549 0.6663 0.0906; neighbours 5 Sm at 2.87–3.08 Å
Se ×2 at 0.8605 0.1968 0.9773; neighbours 2 Ag at 2.59–2.74 Å, 4 Sm at 2.91–3.83 Å
Se ×2 at 0.8193 0.5711 0.8102; neighbours 5 Sm at 2.90–3.28 Å, 1 Ag at 3.12 Å
Se ×2 at 0.0469 0.1691 0.5384; neighbours 2 Ag at 2.58–2.74 Å, 3 Sm at 2.87–3.03 Å
Se ×2 at 0.3393 0.7463 0.4751; neighbours 4 Sm at 2.80–2.97 Å, 1 Ag at 2.92 Å
Se ×2 at 0.4335 0.0780 0.3567; neighbours 2 Ag at 2.67–2.69 Å, 3 Sm at 2.82–3.08 Å
Volume 327.8 Å³ per formula unit, formation energy -21.16 eV per formula unit

---

### Ag2SnSe3
Space group Cc (No. 9), 96 atoms in the conventional cell
Cell: a = 7.407 Å, b = 12.634 Å, c = 27.746 Å, β = 96.10 °
Ag ×4 at 0.2643 0.5638 0.0131; neighbours 4 Se at 2.60–2.66 Å
Ag ×4 at 0.7811 0.7472 0.0164; neighbours 4 Se at 2.58–2.69 Å
Ag ×4 at 0.1135 0.7525 0.1396; neighbours 4 Se at 2.60–2.71 Å
Ag ×4 at 0.6303 0.5818 0.1388; neighbours 4 Se at 2.60–2.67 Å
Ag ×4 at 0.9983 0.8968 0.2613; neighbours 4 Se at 2.56–2.77 Å
Ag ×4 at 0.0329 0.5778 0.2677; neighbours 4 Se at 2.62–2.65 Å
Ag ×4 at 0.8915 0.7637 0.3938; neighbours 4 Se at 2.59–2.68 Å
Ag ×4 at 0.8880 0.4240 0.3860; neighbours 4 Se at 2.59–2.69 Å
Sn ×4 at 0.7422 0.4107 0.0201; neighbours 4 Se at 2.48–2.62 Å
Sn ×4 at 0.1181 0.4204 0.1451; neighbours 4 Se at 2.48–2.62 Å
Sn ×4 at 0.0217 0.2574 0.2701; neighbours 4 Se at 2.49–2.63 Å
Sn ×4 at 0.3864 0.5968 0.3943; neighbours 4 Se at 2.48–2.61 Å
Se ×4 at 0.7317 0.5907 0.4255; neighbours 2 Sn at 2.61 Å, 2 Ag at 2.68 Å
Se ×4 at 0.0876 0.4056 0.0505; neighbours 2 Sn at 2.61 Å, 2 Ag at 2.66–2.69 Å
Se ×4 at 0.3793 0.5834 0.3001; neighbours 2 Sn at 2.61 Å, 2 Ag at 2.63–2.77 Å
Se ×4 at 0.8492 0.7391 0.2995; neighbours 1 Sn at 2.49 Å, 3 Ag at 2.56–2.65 Å
Se ×4 at 0.8451 0.4143 0.2921; neighbours 1 Sn at 2.49 Å, 3 Ag at 2.59–2.63 Å
Se ×4 at 0.9692 0.2485 0.1751; neighbours 2 Sn at 2.61 Å, 2 Ag at 2.67–2.71 Å
Se ×4 at 0.9518 0.9198 0.1686; neighbours 1 Sn at 2.49 Å, 3 Ag at 2.58–2.62 Å
Se ×4 at 0.1229 0.7388 0.0466; neighbours 1 Sn at 2.48 Å, 3 Ag at 2.58–2.66 Å
Se ×4 at 0.2373 0.7587 0.4219; neighbours 1 Sn at 2.48 Å, 3 Ag at 2.60–2.61 Å
Se ×4 at 0.9712 0.5827 0.1730; neighbours 1 Sn at 2.48 Å, 3 Ag at 2.60–2.62 Å
Se ×4 at 0.6072 0.5799 0.0445; neighbours 1 Sn at 2.48 Å, 3 Ag at 2.60–2.64 Å
Se ×4 at 0.2311 0.4341 0.4190; neighbours 1 Sn at 2.49 Å, 3 Ag at 2.59–2.61 Å
Volume 161.3 Å³ per formula unit, formation energy -1.69 eV per formula unit